# Relaxed crystal structures (calculated, from a machine-learned potential, ±0.05 eV/atom)

NdCu6
Space group Pnma (No. 62), 28 atoms in the conventional cell
Cell: a = 8.044 Å, b = 5.031 Å, c = 10.100 Å
Nd ×4 at 0.2598 0.2500 0.0645; neighbours 19 Cu at 2.87–3.36 Å, 2 Nd at 4.79 Å
Cu ×4 at 0.1456 0.2500 0.3571; neighbours 10 Cu at 2.51–3.05 Å, 4 Nd at 3.09–3.36 Å
Cu ×4 at 0.8173 0.2500 0.7451; neighbours 9 Cu at 2.45–2.74 Å, 3 Nd at 3.16–3.23 Å
Cu ×4 at 0.5616 0.2500 0.9039; neighbours 8 Cu at 2.48–3.05 Å, 3 Nd at 2.91 Å
Cu ×4 at 0.9016 0.2500 0.9841; neighbours 9 Cu at 2.44–2.99 Å, 3 Nd at 2.87–2.99 Å
Cu ×8 at 0.4351 0.4950 0.3088; neighbours 9 Cu at 2.44–2.68 Å, 3 Nd at 3.10–3.28 Å
Volume 102.2 Å³ per formula unit, formation energy -0.135 eV/atom

LiMn2F5
Space group Pnnm (No. 58), 32 atoms in the conventional cell
Cell: a = 8.501 Å, b = 8.691 Å, c = 6.385 Å
Li ×4 at 0.2455 0.7396 0.0000; neighbours 4 F at 1.82–1.87 Å
Mn ×4 at 0.0000 0.5000 0.2518; neighbours 6 F at 2.09–2.13 Å
Mn ×4 at 0.1411 0.1290 0.0000; neighbours 5 F at 2.04–2.09 Å
F ×4 at 0.0852 0.3637 0.0000; neighbours 3 Mn at 2.09–2.12 Å
F ×4 at 0.0764 0.3617 0.5000; neighbours 1 Li at 1.85 Å, 2 Mn at 2.09 Å
F ×4 at 0.1001 0.8930 0.0000; neighbours 1 Li at 1.82 Å, 2 Mn at 2.06–2.08 Å
F ×8 at 0.2155 0.6243 0.2441; neighbours 1 Li at 1.87 Å, 2 Mn at 2.04–2.13 Å
Volume 117.9 Å³ per formula unit, formation energy -2.983 eV/atom

CsV2P3O14
Space group P2_1/c (No. 14), 80 atoms in the conventional cell
Cell: a = 6.127 Å, b = 17.847 Å, c = 9.777 Å, β = 94.81 °
Cs ×4 at 0.1805 0.6987 0.4920; neighbours 16 O at 3.05–3.84 Å
V ×4 at 0.7013 0.8738 0.6628; neighbours 6 O at 1.57–2.31 Å
V ×4 at 0.2469 0.0655 0.8333; neighbours 6 O at 1.58–2.11 Å
P ×4 at 0.6586 0.8010 0.3638; neighbours 4 O at 1.51–1.57 Å
P ×4 at 0.7541 0.0102 0.8714; neighbours 4 O at 1.52–1.54 Å
P ×4 at 0.2057 0.9038 0.6369; neighbours 4 O at 1.47–1.58 Å
O ×4 at 0.4219 0.7951 0.2906; neighbours 1 P at 1.57 Å, 2 Cs at 3.08–3.16 Å
O ×4 at 0.7450 0.7296 0.3053; neighbours 1 P at 1.51 Å, 1 V at 2.31 Å, 1 Cs at 3.15 Å
O ×4 at 0.7741 0.8728 0.3272; neighbours 1 P at 1.52 Å, 1 V at 1.91 Å
O ×4 at 0.6553 0.7982 0.5204; neighbours 1 P at 1.53 Å, 1 V at 1.94 Å, 2 Cs at 3.40–3.71 Å
O ×4 at 0.6742 0.9430 0.5646; neighbours 1 V at 1.57 Å
O ×4 at 0.7931 0.9292 0.8244; neighbours 1 P at 1.54 Å, 1 V at 1.91 Å, 1 Cs at 3.59 Å
O ×4 at 0.9366 0.0641 0.8363; neighbours 1 P at 1.54 Å, 1 V at 1.90 Å, 1 Cs at 3.05 Å
O ×4 at 0.7459 0.0118 0.0281; neighbours 1 P at 1.54 Å, 1 V at 1.93 Å, 1 Cs at 3.38 Å
O ×4 at 0.5408 0.0410 0.8023; neighbours 1 P at 1.52 Å, 1 V at 1.90 Å, 1 Cs at 3.78 Å
O ×4 at 0.2992 0.1328 0.9363; neighbours 1 V at 1.58 Å, 2 Cs at 3.30–3.42 Å
O ×4 at 0.1780 0.9811 0.6843; neighbours 1 P at 1.47 Å, 1 V at 2.11 Å
O ×4 at 0.0168 0.8491 0.6533; neighbours 1 P at 1.53 Å, 1 V at 1.99 Å, 2 Cs at 3.31–3.48 Å
O ×4 at 0.2070 0.8972 0.4760; neighbours 1 P at 1.58 Å, 1 Cs at 3.55 Å
O ×4 at 0.4139 0.8650 0.7069; neighbours 1 P at 1.56 Å, 1 V at 1.85 Å, 2 Cs at 3.43–3.84 Å
Volume 266.4 Å³ per formula unit, formation energy -2.187 eV/atom

Mn3P4O16
Space group P2_1 (No. 4), 46 atoms in the conventional cell
Cell: a = 7.341 Å, b = 7.259 Å, c = 9.915 Å, β = 93.31 °
Mn ×2 at 0.7285 0.0120 0.1249; neighbours 6 O at 1.82–2.28 Å
Mn ×2 at 0.7358 0.9769 0.6286; neighbours 6 O at 1.79–2.13 Å
Mn ×2 at 0.1581 0.8660 0.3208; neighbours 5 O at 1.78–1.89 Å
P ×2 at 0.9414 0.1749 0.9000; neighbours 4 O at 1.44–1.65 Å
P ×2 at 0.0722 0.7129 0.6153; neighbours 4 O at 1.50–1.59 Å
P ×2 at 0.4418 0.2906 0.6413; neighbours 4 O at 1.51–1.57 Å
P ×2 at 0.4443 0.3191 0.1314; neighbours 4 O at 1.45–1.60 Å
O ×2 at 0.2872 0.3615 0.0231; neighbours 1 P at 1.56 Å, 1 Mn at 1.83 Å
O ×2 at 0.6992 0.8522 0.4697; neighbours 1 P at 1.53 Å, 1 Mn at 1.82 Å
O ×2 at 0.6486 0.8099 0.2262; neighbours 1 P at 1.51 Å, 1 Mn at 1.89 Å
O ×2 at 0.5870 0.4574 0.1448; neighbours 1 P at 1.45 Å
O ×2 at 0.6644 0.7935 0.7343; neighbours 1 P at 1.60 Å, 1 Mn at 1.79 Å
O ×2 at 0.7876 0.1485 0.7736; neighbours 1 P at 1.65 Å, 2 Mn at 1.89–1.92 Å
O ×2 at 0.7784 0.1561 0.2839; neighbours 1 P at 1.50 Å, 1 Mn at 1.91 Å
O ×2 at 0.8408 0.2106 0.5284; neighbours 1 P at 1.59 Å, 2 Mn at 1.87–2.13 Å
O ×2 at 0.8323 0.1994 0.0245; neighbours 1 P at 1.52 Å, 1 Mn at 1.87 Å
O ×2 at 0.9236 0.5657 0.5984; neighbours 1 P at 1.53 Å, 1 Mn at 1.78 Å
O ×2 at 0.9134 0.5410 0.0980; neighbours 1 P at 1.44 Å
O ×2 at 0.9841 0.8976 0.6388; neighbours 1 P at 1.51 Å, 1 Mn at 1.91 Å
O ×2 at 0.9925 0.3770 0.8384; neighbours 1 P at 1.64 Å, 2 Mn at 1.88–2.28 Å
O ×2 at 0.4979 0.6133 0.8963; neighbours 1 P at 1.58 Å, 1 Mn at 1.82 Å
O ×2 at 0.3921 0.9268 0.3554; neighbours 1 P at 1.57 Å, 1 Mn at 1.79 Å
O ×2 at 0.4918 0.5968 0.3915; neighbours 1 P at 1.53 Å, 1 Mn at 1.88 Å
Volume 263.8 Å³ per formula unit, formation energy -2.008 eV/atom